Relaxed crystal structures (calculated, machine-learned potential, ±0.7 kcal/mol per atom)

NaZnP3O9
Space group Pbca (No. 61), 224 atoms in the conventional cell
Cell: a = 14.152 Å, b = 14.215 Å, c = 14.297 Å
Na ×4 at 0.0000 0.5000 0.0000
Na ×4 at 0.0000 0.5000 0.5000
Na ×8 at 0.7481 0.7468 0.2499
Zn ×8 at 0.6173 0.8703 0.1271
Zn ×8 at 0.8680 0.6161 0.3780
P ×8 at 0.7437 0.5230 0.0229
P ×8 at 0.7252 0.5000 0.2259
P ×8 at 0.5218 0.5218 0.2629
P ×8 at 0.5007 0.7243 0.2742
P ×8 at 0.5188 0.7644 0.4764
P ×8 at 0.7231 0.7739 0.4886
O ×8 at 0.7734 0.8740 0.4906
O ×8 at 0.6685 0.9664 0.0253
O ×8 at 0.8382 0.5098 0.4671
O ×8 at 0.7040 0.5434 0.1253
O ×8 at 0.7231 0.9097 0.2182
O ×8 at 0.7632 0.5779 0.2833
O ×8 at 0.8780 0.9719 0.2599
O ×8 at 0.5296 0.9800 0.1569
O ×8 at 0.9777 0.5226 0.3311
O ×8 at 0.5520 0.6260 0.2925
O ×8 at 0.5749 0.7873 0.2369
O ×8 at 0.9105 0.7114 0.2769
O ×8 at 0.9702 0.7555 0.1233
O ×8 at 0.9707 0.6579 0.4741
O ×8 at 0.5247 0.8298 0.0214
O ×8 at 0.6216 0.8001 0.4474
O ×8 at 0.7730 0.7182 0.4168
O ×8 at 0.7123 0.7625 0.0857
Volume 179.8 Å³ per formula unit, formation energy -787 kcal/mol

K2CuS2O14
Space group P2_1/c (No. 14), 38 atoms in the conventional cell
Cell: a = 6.425 Å, b = 19.201 Å, c = 5.314 Å, β = 110.70 °
K ×4 at 0.0505 0.8894 0.2313
Cu ×2 at 0.5000 0.0000 0.0000
S ×4 at 0.3284 0.0897 0.4414
O ×4 at 0.5183 0.1103 0.3756
O ×4 at 0.3755 0.4216 0.2297
O ×4 at 0.6757 0.2109 0.0198
O ×4 at 0.2666 0.0113 0.3389
O ×4 at 0.4795 0.2780 0.4440
O ×4 at 0.2281 0.0079 0.0522
O ×4 at 0.1327 0.1321 0.3224
Volume 306.6 Å³ per formula unit, formation energy -462 kcal/mol